# Crystal structure (calculated, ±0.7 kcal/mol per atom)

### BeAlSiO5
Space group P2_1/c (No. 14), 32 atoms in the conventional cell
Cell: a = 4.572 Å, b = 14.341 Å, c = 4.772 Å, β = 99.48 °
Be ×4 at 0.5345 0.2007 0.8225; neighbours 4 O at 1.63 Å
Al ×4 at 0.0450 0.0534 0.7507; neighbours 6 O at 1.84–1.97 Å
Si ×4 at 0.4601 0.3983 0.8209; neighbours 4 O at 1.62 Å
O ×4 at 0.2346 0.4662 0.6163; neighbours 1 Si at 1.62 Å, 2 Al at 1.84–1.97 Å
O ×4 at 0.3365 0.1255 0.6152; neighbours 1 Be at 1.63 Å, 1 Si at 1.63 Å, 1 Al at 1.88 Å
O ×4 at 0.4956 0.3005 0.6566; neighbours 1 Si at 1.63 Å, 2 Be at 1.63 Å
O ×4 at 0.7842 0.4479 0.9028; neighbours 1 Si at 1.63 Å, 2 Al at 1.88–1.90 Å
O ×4 at 0.8811 0.1663 0.8503; neighbours 1 Be at 1.64 Å, 1 Al at 1.88 Å
Volume 77.2 Å³ per formula unit, formation energy -537 kcal/mol


# Crystal structures (±0.05 eV/atom)

### Mo4C3
Space group R-3m (No. 166), 21 atoms in the conventional cell
Cell: a = 3.043 Å, c = 29.274 Å
Mo ×6 at 0.6667 0.3333 0.4565; neighbours 6 C at 2.17–2.20 Å, 12 Mo at 3.00–3.09 Å
Mo ×6 at 0.0000 0.0000 0.6265; neighbours 3 C at 2.08 Å, 12 Mo at 2.94–3.04 Å
C ×6 at 0.3333 0.6667 0.4114; neighbours 6 Mo at 2.08–2.20 Å
C ×3 at 0.0000 0.0000 0.5000; neighbours 6 Mo at 2.17 Å
Volume 78.2 Å³ per formula unit, formation energy 0.015 eV/atom

### LiBa5Mo2N7Cl2
Space group P2_1/m (No. 11), 34 atoms in the conventional cell
Cell: a = 11.106 Å, b = 6.022 Å, c = 11.217 Å, β = 95.37 °
Ba ×2 at 0.9833 0.7500 0.6337; neighbours 6 N at 2.70–3.15 Å, 2 Cl at 3.18–3.43 Å
Ba ×2 at 0.6265 0.7500 0.5641; neighbours 8 N at 2.95–3.23 Å, 1 Cl at 3.46 Å
Ba ×2 at 0.1967 0.7500 0.1167; neighbours 3 N at 2.69–2.75 Å, 3 Cl at 3.05–3.15 Å
Ba ×2 at 0.7967 0.7500 0.2965; neighbours 5 N at 2.65–3.04 Å, 2 Cl at 3.36 Å
Ba ×2 at 0.4923 0.7500 0.8776; neighbours 5 N at 2.73–3.10 Å, 2 Cl at 3.20–3.26 Å
Li ×2 at 0.3294 0.7500 0.6215; neighbours 2 N at 1.99 Å, 1 Cl at 2.90 Å
Mo ×2 at 0.1734 0.7500 0.4154; neighbours 4 N at 1.83–1.92 Å
Mo ×2 at 0.4760 0.7500 0.2765; neighbours 4 N at 1.83–1.92 Å
N ×4 at 0.5624 0.9964 0.3280; neighbours 1 Mo at 1.83 Å, 1 Li at 1.99 Å, 4 Ba at 2.78–3.06 Å
N ×2 at 0.3218 0.7500 0.3402; neighbours 2 Mo at 1.92 Å, 3 Ba at 2.75–3.23 Å
N ×2 at 0.0490 0.7500 0.2938; neighbours 1 Mo at 1.85 Å, 4 Ba at 2.69–3.15 Å
N ×4 at 0.1659 0.9939 0.5116; neighbours 1 Mo at 1.83 Å, 4 Ba at 2.65–2.96 Å
N ×2 at 0.4422 0.7500 0.1111; neighbours 1 Mo at 1.86 Å, 4 Ba at 2.73–3.10 Å
Cl ×2 at 0.2031 0.7500 0.8362; neighbours 1 Li at 2.90 Å, 5 Ba at 3.15–3.36 Å
Cl ×2 at 0.7811 0.7500 0.8467; neighbours 5 Ba at 3.05–3.46 Å
Volume 373.4 Å³ per formula unit, formation energy -1.265 eV/atom

### Na2MnSi2O6
Space group Pnnm (No. 58), 66 atoms in the conventional cell
Cell: a = 7.336 Å, b = 10.269 Å, c = 10.255 Å
Na ×8 at 0.5212 0.7620 0.7636; neighbours 8 O at 2.28–2.80 Å
Na ×2 at 0.0000 0.0000 0.0000; neighbours 8 O at 2.15–2.65 Å
Na ×2 at 0.5000 0.0000 0.5000; neighbours 8 O at 2.48–2.68 Å
Mn ×2 at 0.0000 0.5000 0.5000; neighbours 6 O at 2.13–2.21 Å
Mn ×4 at 0.7357 0.2654 0.5000; neighbours 6 O at 2.17–2.37 Å
Si ×8 at 0.7196 0.4956 0.7721; neighbours 4 O at 1.60–1.63 Å
Si ×4 at 0.7472 0.7816 0.5000; neighbours 4 O at 1.60–1.63 Å
O ×4 at 0.9425 0.7117 0.5000; neighbours 1 Si at 1.60 Å, 2 Mn at 2.21–2.37 Å, 2 Na at 2.51 Å
O ×4 at 0.5572 0.7051 0.5000; neighbours 1 Si at 1.60 Å, 3 Na at 2.15–2.78 Å, 1 Mn at 2.17 Å
O ×8 at 0.7329 0.8782 0.6262; neighbours 2 Si at 1.63 Å, 3 Na at 2.41–2.80 Å
O ×8 at 0.7136 0.1309 0.6660; neighbours 1 Si at 1.60 Å, 1 Mn at 2.20 Å, 3 Na at 2.28–2.68 Å
O ×8 at 0.7037 0.9420 0.8642; neighbours 1 Si at 1.60 Å, 2 Mn at 2.13–2.33 Å, 2 Na at 2.50–2.65 Å
O ×4 at 0.0000 0.0000 0.7454; neighbours 2 Si at 1.62 Å, 3 Na at 2.61–2.70 Å
Volume 128.8 Å³ per formula unit, formation energy -2.724 eV/atom